Crystal structures (calculated, machine-learned potential, ±1.5 kcal/mol per atom)

### UH12N2O14
Space group Cmc2_1 (No. 36), 116 atoms in the conventional cell
Cell: a = 13.193 Å, b = 7.887 Å, c = 11.311 Å
U ×4 at 0.5000 0.8661 0.7523
H ×8 at 0.7759 0.6747 0.3202
H ×8 at 0.7744 0.4217 0.6964
H ×8 at 0.7343 0.6027 0.0185
H ×8 at 0.6994 0.6532 0.4893
H ×8 at 0.6350 0.4360 0.5867
H ×8 at 0.6362 0.2310 0.9082
N ×4 at 0.5000 0.4858 0.3401
N ×4 at 0.5000 0.2086 0.6426
O ×8 at 0.8188 0.3769 0.7589
O ×8 at 0.7037 0.5235 0.0753
O ×8 at 0.7049 0.2504 0.9343
O ×8 at 0.5812 0.5965 0.8239
O ×8 at 0.5811 0.1326 0.6669
O ×4 at 0.5000 0.3516 0.5988
O ×4 at 0.5000 0.2196 0.1081
O ×4 at 0.5000 0.3651 0.8685
O ×4 at 0.5000 0.9503 0.8976
Volume 294.2 Å³ per formula unit, formation energy −809 kcal/mol

### LiNbRh2
Space group Fm-3m (No. 225), 16 atoms in the conventional cell
Cell: a = 6.071 Å
Li ×4 at 0.0000 0.5000 0.0000
Nb ×4 at 0.5000 0.5000 0.0000
Rh ×8 at 0.7500 0.2500 0.7500
Volume 55.9 Å³ per formula unit, formation energy −39 kcal/mol

### Mg14LaNi
Space group P-6m2 (No. 187), 16 atoms in the conventional cell
Cell: a = 6.435 Å, c = 10.196 Å
La ×1 at 0.0000 0.0000 0.5000
Mg ×3 at 0.9892 0.4946 0.0000
Mg ×3 at 0.0178 0.5089 0.5000
Mg ×6 at 0.1606 0.8394 0.2274
Mg ×2 at 0.6667 0.3333 0.2648
Ni ×1 at 0.0000 0.0000 0.0000
Volume 365.6 Å³ per formula unit, formation energy 18 kcal/mol

### USeO10
Space group P1 (No. 1), 48 atoms in the conventional cell
Cell: a = 8.145 Å, b = 10.543 Å, c = 11.634 Å, α = 86.36 °, β = 69.60 °, γ = 68.42 °
U ×1 at 0.9165 0.9890 0.7296
U ×1 at 0.6428 0.5231 0.7614
U ×1 at 0.0772 0.0210 0.2614
U ×1 at 0.3631 0.4873 0.2299
Se ×1 at 0.2606 0.7647 0.4521
Se ×1 at 0.4926 0.7490 0.0470
Se ×1 at 0.7175 0.2466 0.5448
Se ×1 at 0.5223 0.2625 0.9501
O ×1 at 0.0711 0.8182 0.5777
O ×1 at 0.5008 0.6916 0.9155
O ×1 at 0.8979 0.1904 0.4145
O ×1 at 0.5301 0.3178 0.0770
O ×1 at 0.2617 0.8998 0.3696
O ×1 at 0.5348 0.6150 0.1314
O ×1 at 0.7213 0.1127 0.6296
O ×1 at 0.4718 0.3973 0.8678
O ×1 at 0.4515 0.6954 0.4783
O ×1 at 0.6356 0.8233 0.0322
O ×1 at 0.5197 0.3168 0.5275
O ×1 at 0.3766 0.1889 0.9741
O ×1 at 0.2162 0.6619 0.3752
O ×1 at 0.2683 0.8477 0.1154
O ×1 at 0.7724 0.3491 0.6145
O ×1 at 0.7437 0.1635 0.8745
O ×1 at 0.0557 0.0788 0.6347
O ×1 at 0.7875 0.4291 0.8464
O ×1 at 0.9412 0.9241 0.3457
O ×1 at 0.2323 0.5747 0.1345
O ×1 at 0.7355 0.9197 0.7834
O ×1 at 0.4402 0.5931 0.7169
O ×1 at 0.2516 0.0965 0.2191
O ×1 at 0.5543 0.4228 0.2859
O ×1 at 0.0260 0.5997 0.7757
O ×1 at 0.4018 0.9020 0.6970
O ×1 at 0.9920 0.4011 0.1896
O ×1 at 0.6087 0.1015 0.2774
O ×1 at 0.9994 0.8835 0.8447
O ×1 at 0.7298 0.6310 0.6442
O ×1 at 0.0050 0.1249 0.1421
O ×1 at 0.2703 0.3783 0.3431
O ×1 at 0.1281 0.1793 0.8448
O ×1 at 0.2122 0.2370 0.7676
O ×1 at 0.7863 0.7271 0.2683
O ×1 at 0.8471 0.6702 0.3463
O ×1 at 0.0595 0.5735 0.8694
O ×1 at 0.5096 0.9282 0.6065
O ×1 at 0.9523 0.4211 0.0978
O ×1 at 0.5075 0.0700 0.3681
Volume 217.1 Å³ per formula unit, formation energy −286 kcal/mol

### CeCl3
Space group P6_3/m (No. 176), 8 atoms in the conventional cell
Cell: a = 7.391 Å, c = 4.285 Å
Ce ×2 at 0.6667 0.3333 0.7500
Cl ×6 at 0.9140 0.6131 0.2500
Volume 101.4 Å³ per formula unit, formation energy −253 kcal/mol

### Na4Sn2Ge5O17
Space group P2/c (No. 13), 56 atoms in the conventional cell
Cell: a = 6.910 Å, b = 5.337 Å, c = 20.928 Å, β = 106.28 °
Na ×4 at 0.7445 0.9782 0.2921
Na ×4 at 0.3956 0.7548 0.5289
Sn ×4 at 0.8891 0.7587 0.5900
Ge ×4 at 0.8149 0.7166 0.4255
Ge ×4 at 0.6535 0.2461 0.6340
Ge ×2 at 0.0000 0.5054 0.7500
O ×4 at 0.4085 0.2811 0.6428
O ×4 at 0.7980 0.2992 0.7169
O ×4 at 0.0476 0.6814 0.6873
O ×4 at 0.2562 0.1600 0.5074
O ×4 at 0.3055 0.5441 0.4238
O ×4 at 0.3399 0.0687 0.3843
O ×4 at 0.8825 0.4029 0.4376
O ×4 at 0.0295 0.0983 0.6065
O ×2 at 0.5000 0.3576 0.2500
Volume 370.4 Å³ per formula unit, formation energy −1217 kcal/mol

---

Crystal structures (±5 kJ/mol per atom)

Nb5Ge3N9
Space group C2/c (No. 15), 136 atoms in the conventional cell
Cell: a = 7.461 Å, b = 10.179 Å, c = 22.834 Å, β = 96.57 °
Nb ×8 at 0.2832 0.7710 0.3468; neighbours 5 N at 1.96–2.79 Å, 1 Ge at 2.98 Å
Nb ×8 at 0.0551 0.5442 0.3788; neighbours 6 N at 1.98–2.45 Å, 1 Ge at 3.01 Å
Nb ×8 at 0.0194 0.9898 0.6228; neighbours 6 N at 2.00–2.28 Å, 1 Ge at 2.84 Å
Nb ×8 at 0.2601 0.7610 0.0998; neighbours 6 N at 1.91–2.35 Å
Nb ×8 at 0.4578 0.7352 0.4915; neighbours 5 N at 2.00–2.31 Å, 1 Ge at 2.83 Å
Ge ×8 at 0.2153 0.5224 0.5374; neighbours 3 N at 1.90–2.07 Å, 3 Nb at 2.83–3.01 Å
Ge ×8 at 0.2677 0.9577 0.2459; neighbours 1 N at 1.94 Å, 2 Ge at 2.62–2.66 Å, 1 Nb at 2.98 Å
Ge ×4 at 0.0000 0.7870 0.2500; neighbours 2 N at 1.87 Å, 2 Ge at 2.66 Å
Ge ×4 at 0.0000 0.7362 0.7500; neighbours 2 N at 1.91 Å, 2 Ge at 2.62 Å
N ×8 at 0.2581 0.9257 0.1618; neighbours 1 Ge at 1.94 Å, 3 Nb at 2.08–2.20 Å
N ×8 at 0.2502 0.9526 0.3720; neighbours 3 Nb at 1.96–2.45 Å, 1 Ge at 2.07 Å
N ×8 at 0.5250 0.6818 0.3255; neighbours 1 Ge at 1.91 Å, 3 Nb at 2.13–2.35 Å
N ×8 at 0.4760 0.8147 0.6812; neighbours 1 Ge at 1.87 Å, 2 Nb at 1.98–2.15 Å
N ×8 at 0.5569 0.8645 0.4296; neighbours 4 Nb at 1.91–2.79 Å
N ×8 at 0.5379 0.6369 0.5656; neighbours 3 Nb at 2.00–2.03 Å
N ×8 at 0.5593 0.8806 0.5521; neighbours 1 Ge at 1.91 Å, 3 Nb at 2.03–2.27 Å
N ×8 at 0.6009 0.6071 0.4475; neighbours 1 Ge at 1.90 Å, 3 Nb at 2.01–2.23 Å
N ×8 at 0.2765 0.6469 0.4127; neighbours 4 Nb at 1.97–2.31 Å
Volume 215.3 Å³ per formula unit, formation energy -538 kJ/mol

CoRe2H8O12
Space group P-1 (No. 2), 23 atoms in the conventional cell
Cell: a = 6.499 Å, b = 6.826 Å, c = 7.092 Å, α = 70.31 °, β = 65.25 °, γ = 71.48 °
Co ×1 at 0.0000 0.5000 0.0000; neighbours 6 O at 2.06–2.09 Å
Re ×2 at 0.6729 0.9242 0.7084; neighbours 4 O at 1.72–1.74 Å
H ×2 at 0.3247 0.6266 0.6424; neighbours 1 O at 0.97 Å
H ×2 at 0.0421 0.2925 0.7183; neighbours 1 O at 0.97 Å
H ×2 at 0.5506 0.5994 0.2653; neighbours 1 O at 0.97 Å
H ×2 at 0.8164 0.2605 0.9182; neighbours 1 O at 0.97 Å
O ×2 at 0.8928 0.7950 0.8131; neighbours 1 Re at 1.74 Å, 1 Co at 2.09 Å
O ×2 at 0.4104 0.8862 0.9043; neighbours 1 Re at 1.72 Å
O ×2 at 0.7200 0.8227 0.4986; neighbours 1 Re at 1.72 Å
O ×2 at 0.3220 0.8064 0.3837; neighbours 1 Re at 1.74 Å
O ×2 at 0.9229 0.3562 0.8324; neighbours 2 H at 0.97 Å, 1 Co at 2.06 Å
O ×2 at 0.3258 0.5206 0.7743; neighbours 2 H at 0.97 Å, 1 Co at 2.06 Å
Volume 263.2 Å³ per formula unit, formation energy -2957 kJ/mol

CuInO3
Space group Cm (No. 8), 10 atoms in the conventional cell
Cell: a = 5.797 Å, b = 3.483 Å, c = 5.823 Å, β = 107.25 °
In ×2 at 0.1808 0.5000 0.9146; neighbours 7 O at 2.15–2.61 Å
Cu ×2 at 0.6847 0.5000 0.4010; neighbours 5 O at 1.83–2.33 Å
O ×2 at 0.7908 0.5000 0.7310; neighbours 1 Cu at 1.84 Å, 3 In at 2.20–2.23 Å
O ×2 at 0.5664 0.5000 0.0719; neighbours 1 Cu at 1.83 Å, 3 In at 2.15 Å
O ×2 at 0.7769 0.0000 0.3814; neighbours 3 Cu at 1.83–2.33 Å, 1 In at 2.61 Å
Volume 56.1 Å³ per formula unit, formation energy -567 kJ/mol

Mg6VCO8
Space group Amm2 (No. 38), 32 atoms in the conventional cell
Cell: a = 8.935 Å, b = 5.841 Å, c = 5.855 Å
Mg ×2 at 0.5000 0.5000 0.4961; neighbours 6 O at 2.07–2.27 Å
Mg ×2 at 0.5000 0.5000 0.9958; neighbours 6 O at 2.01–2.07 Å
Mg ×8 at 0.2609 0.7494 0.2460; neighbours 6 O at 2.07–2.39 Å
V ×2 at 0.0000 0.5000 0.4932; neighbours 6 O at 2.12–2.20 Å
C ×2 at 0.0000 0.5000 0.9442; neighbours 2 O at 1.35 Å
O ×4 at 0.2459 0.5000 0.4959; neighbours 5 Mg at 2.07–2.27 Å, 1 V at 2.20 Å
O ×4 at 0.2747 0.5000 0.9962; neighbours 5 Mg at 2.01–2.07 Å
O ×4 at 0.0000 0.3152 0.8050; neighbours 1 C at 1.35 Å, 2 V at 2.12–2.15 Å, 2 Mg at 2.39 Å
O ×4 at 0.5000 0.7500 0.2460; neighbours 6 Mg at 2.07–2.14 Å
Volume 152.8 Å³ per formula unit, formation energy -3864 kJ/mol

Ag2H16O9
Space group P2_1/c (No. 14), 108 atoms in the conventional cell
Cell: a = 6.517 Å, b = 12.575 Å, c = 11.536 Å, β = 104.18 °
Ag ×4 at 0.0808 0.3232 0.6056; neighbours 6 O at 2.40–2.60 Å
Ag ×4 at 0.1012 0.7824 0.6523; neighbours 5 O at 2.39–2.49 Å
H ×4 at 0.4666 0.4433 0.6017; neighbours 1 O at 0.98 Å
H ×4 at 0.4798 0.0929 0.7559; neighbours 1 O at 0.96 Å
H ×4 at 0.3472 0.9285 0.5597; neighbours 1 O at 1.00 Å
H ×4 at 0.3997 0.9512 0.7012; neighbours 1 O at 0.98 Å
H ×4 at 0.2962 0.5896 0.5981; neighbours 1 O at 0.98 Å
H ×4 at 0.3755 0.3081 0.8308; neighbours 1 O at 0.98 Å
H ×4 at 0.3826 0.7773 0.8938; neighbours 1 O at 0.97 Å
H ×4 at 0.4095 0.1034 0.9723; neighbours 1 O at 0.97 Å
H ×4 at 0.3603 0.4927 0.8997; neighbours 1 O at 0.96 Å
H ×4 at 0.3060 0.1890 0.8095; neighbours 1 O at 0.98 Å
H ×4 at 0.2752 0.6617 0.8826; neighbours 1 O at 0.99 Å
H ×4 at 0.1712 0.0125 0.7894; neighbours 1 O at 0.98 Å
H ×4 at 0.0778 0.5581 0.6212; neighbours 1 O at 0.98 Å
H ×4 at 0.9857 0.0933 0.5568; neighbours 1 O at 0.97 Å
H ×4 at 0.1644 0.4273 0.9923; neighbours 1 O at 0.99 Å
H ×4 at 0.0621 0.5030 0.7945; neighbours 1 O at 0.99 Å
O ×4 at 0.4163 0.3787 0.5554; neighbours 2 H at 0.97 Å, 1 Ag at 2.49 Å
O ×4 at 0.4075 0.8976 0.6412; neighbours 2 H at 0.98–1.00 Å, 1 Ag at 2.49 Å
O ×4 at 0.4312 0.0589 0.8193; neighbours 1 H at 0.96 Å
O ×4 at 0.2523 0.2620 0.8041; neighbours 2 H at 0.98 Å, 2 Ag at 2.41–2.49 Å
O ×4 at 0.2570 0.7364 0.8557; neighbours 2 H at 0.97 Å, 2 Ag at 2.39–2.59 Å
O ×4 at 0.1452 0.6064 0.5746; neighbours 2 H at 0.98 Å, 2 Ag at 2.40–2.43 Å
O ×4 at 0.0976 0.1293 0.5301; neighbours 2 H at 0.97–0.99 Å, 2 Ag at 2.45–2.60 Å
O ×4 at 0.2521 0.5326 0.9245; neighbours 1 H at 0.96 Å
O ×4 at 0.0291 0.9831 0.7841; neighbours 2 H at 0.98 Å, 1 Ag at 2.57 Å
Volume 229.1 Å³ per formula unit, formation energy -2499 kJ/mol

Dy3Ge5
Space group P-62c (No. 190), 16 atoms in the conventional cell
Cell: a = 6.840 Å, c = 8.249 Å
Dy ×6 at 0.6709 0.6709 0.5000; neighbours 10 Ge at 2.92–3.44 Å, 8 Dy at 3.90–4.12 Å
Ge ×2 at 0.6667 0.3333 0.2500; neighbours 3 Ge at 2.56 Å, 6 Dy at 3.09 Å
Ge ×2 at 0.0000 0.0000 0.2500; neighbours 3 Ge at 2.56 Å, 6 Dy at 3.05 Å
Ge ×6 at 0.5953 0.9289 0.2500; neighbours 2 Ge at 2.56 Å, 6 Dy at 2.92–3.44 Å
Volume 167.1 Å³ per formula unit, formation energy -608 kJ/mol